## Crystal structures of Pd3Cd (computed, from a machine-learned potential, ±3 kJ/mol)

a) P6_3/mmc, 61.7 Å³ per formula unit, relative energy 6.9 kJ/mol; a = 5.584 Å, c = 4.571 Å
   Cd (0.667, 0.333, 0.250): 12 Pd at 2.79 Å
   Pd (0.331, 0.165, 0.750): 8 Pd at 2.77–2.82 Å, 4 Cd at 2.79 Å
b) R-3m, 61.9 Å³ per formula unit, relative energy 58.2 kJ/mol; a = 2.839 Å, c = 26.603 Å
   Cd (0.333, 0.667, 0.667): 6 Pd at 2.76 Å, 6 Cd at 2.84 Å
   Pd (0.333, 0.667, 0.916): 9 Pd at 2.75–2.84 Å, 3 Cd at 2.76 Å
   Pd (0.667, 0.333, 0.833): 12 Pd at 2.75–2.84 Å
c) I4/mmm, 61.6 Å³ per formula unit, relative energy 0.0 kJ/mol; a = 3.970 Å, c = 7.819 Å
   Cd (0.000, 0.000, 0.000): 12 Pd at 2.79–2.81 Å
   Pd (0.500, 0.000, 0.750): 4 Cd at 2.79 Å, 8 Pd at 2.79–2.81 Å
   Pd (0.500, 0.500, 0.000): 8 Pd at 2.79 Å, 4 Cd at 2.81 Å


## Crystal structures of MgPd2Cd (±0.6 kcal/mol)

a) I-4m2, 64.2 Å³ per formula unit, relative energy 7.7 kcal/mol; a = 3.888 Å, c = 8.492 Å
   Mg (0.500, 0.500, 0.000): 8 Pd at 2.75–2.88 Å, 4 Cd at 2.88 Å
   Cd (0.000, 0.500, 0.750): 8 Pd at 2.75–2.88 Å, 4 Mg at 2.88 Å
   Pd (0.000, 0.000, 0.000): 4 Mg at 2.75 Å, 4 Pd at 2.88 Å, 4 Cd at 2.88 Å
   Pd (0.500, 0.000, 0.750): 4 Cd at 2.75 Å, 4 Pd at 2.88 Å, 4 Mg at 2.88 Å

b) Fm-3m, 63.9 Å³ per formula unit, relative energy 0.0 kcal/mol; a = 6.347 Å
   Mg (0.500, 0.500, 0.000): 8 Pd at 2.75 Å, 6 Cd at 3.17 Å
   Cd (0.000, 0.500, 0.000): 8 Pd at 2.75 Å, 6 Mg at 3.17 Å
   Pd (0.750, 0.750, 0.250): 4 Mg at 2.75 Å, 4 Cd at 2.75 Å, 6 Pd at 3.17 Å